# Relaxed crystal structures (calculated, ±0.7 kcal/mol per atom)

Ni3Se4Cl2O10
Space group C2/m (No. 12), 38 atoms in the conventional cell
Cell: a = 7.132 Å, b = 13.758 Å, c = 5.718 Å, β = 106.58 °
Ni ×2 at 0.5000 0.0000 0.0000
Ni ×4 at 0.0000 0.3730 0.5000
Se ×8 at 0.6493 0.3381 0.7778
Cl ×4 at 0.2926 0.0000 0.2560
O ×4 at 0.5000 0.3878 0.5000
O ×8 at 0.6862 0.2234 0.7139
O ×8 at 0.8595 0.3909 0.7668
Volume 268.9 Å³ per formula unit, formation energy −449 kcal/mol

Sr2NiSe2Cl2O6
Space group P2_1/c (No. 14), 26 atoms in the conventional cell
Cell: a = 5.318 Å, b = 6.406 Å, c = 12.971 Å, β = 111.25 °
Sr ×4 at 0.2827 0.1987 0.2670
Ni ×2 at 0.0000 0.5000 0.0000
Se ×4 at 0.4208 0.7386 0.4272
Cl ×4 at 0.9390 0.1765 0.8957
O ×4 at 0.1238 0.6267 0.8794
O ×4 at 0.6159 0.9225 0.3953
O ×4 at 0.3832 0.9293 0.8245
Volume 205.9 Å³ per formula unit, formation energy −587 kcal/mol

NiSnCl6O6
Space group P1 (No. 1), 14 atoms in the conventional cell
Cell: a = 6.350 Å, b = 6.700 Å, c = 6.749 Å, α = 107.08 °, β = 102.56 °, γ = 100.36 °
Ni ×1 at 0.4979 0.4999 0.5001
Sn ×1 at 0.0006 0.9989 0.9994
Cl ×1 at 0.2067 0.3366 0.9769
Cl ×1 at 0.9514 0.1808 0.3458
Cl ×1 at 0.3603 0.9639 0.1814
Cl ×1 at 0.8079 0.6588 0.0264
Cl ×1 at 0.0550 0.7866 0.6591
Cl ×1 at 0.6680 0.0543 0.7997
O ×1 at 0.6015 0.7453 0.4494
O ×1 at 0.4323 0.6122 0.7525
O ×1 at 0.7692 0.4755 0.6449
O ×1 at 0.3502 0.2808 0.5654
O ×1 at 0.5361 0.3356 0.2438
O ×1 at 0.2629 0.5709 0.3551
Volume 258.6 Å³ per formula unit, formation energy 86 kcal/mol

NiSn3Cl6O6
Space group P1 (No. 1), 16 atoms in the conventional cell
Cell: a = 5.624 Å, b = 5.681 Å, c = 10.005 Å, α = 78.71 °, β = 77.48 °, γ = 89.63 °
Ni ×1 at 0.9945 0.9991 0.0124
Sn ×1 at 0.0612 0.9666 0.4595
Sn ×1 at 0.5170 0.0229 0.9595
Sn ×1 at 0.9981 0.5036 0.9995
Cl ×1 at 0.7403 0.6971 0.5196
Cl ×1 at 0.2287 0.3010 0.5030
Cl ×1 at 0.3547 0.8388 0.2942
Cl ×1 at 0.6376 0.1457 0.7180
Cl ×1 at 0.8020 0.2181 0.3104
Cl ×1 at 0.1858 0.7957 0.6951
O ×1 at 0.9530 0.4624 0.2175
O ×1 at 0.0440 0.5420 0.7838
O ×1 at 0.7565 0.2265 0.0188
O ×1 at 0.2371 0.7787 0.9907
O ×1 at 0.7587 0.7767 0.0082
O ×1 at 0.2308 0.2252 0.0098
Volume 305.8 Å³ per formula unit, formation energy −370 kcal/mol

Ni5Te4Cl2O12
Space group C2/c (No. 15), 92 atoms in the conventional cell
Cell: a = 19.414 Å, b = 5.221 Å, c = 16.183 Å, β = 125.17 °
Ni ×8 at 0.4087 0.2845 0.5264
Ni ×4 at 0.5000 0.2586 0.7500
Ni ×8 at 0.5087 0.7183 0.6211
Te ×8 at 0.6486 0.7891 0.8798
Te ×8 at 0.1264 0.6810 0.6382
Cl ×8 at 0.2618 0.8093 0.9055
O ×8 at 0.0973 0.8523 0.5201
O ×8 at 0.3836 0.8361 0.7499
O ×8 at 0.0710 0.3792 0.5697
O ×8 at 0.5773 0.4884 0.3556
O ×8 at 0.4594 0.6672 0.3566
O ×8 at 0.5651 0.0079 0.8691
Volume 335.2 Å³ per formula unit, formation energy −635 kcal/mol

Ni7Te6Cl2O18
Space group R-3 (No. 148), 99 atoms in the conventional cell
Cell: a = 11.076 Å, c = 13.432 Å
Ni ×18 at 0.2764 0.8018 0.3430
Ni ×3 at 0.3333 0.6667 0.1667
Te ×18 at 0.5641 0.0270 0.2311
Cl ×6 at 0.3333 0.6667 0.8726
O ×18 at 0.0968 0.3235 0.2410
O ×18 at 0.9434 0.6834 0.2546
O ×18 at 0.2842 0.7819 0.0711
Volume 475.7 Å³ per formula unit, formation energy −920 kcal/mol

RbNiCl3
Space group P6_3/mmc (No. 194), 10 atoms in the conventional cell
Cell: a = 6.876 Å, c = 5.845 Å
Rb ×2 at 0.6667 0.3333 0.2500
Ni ×2 at 0.0000 0.0000 0.5000
Cl ×6 at 0.8405 0.6810 0.7500
Volume 119.7 Å³ per formula unit, formation energy −185 kcal/mol
Same arrangement of atoms: RbVCl3, RbFeCl3, RbMnBr3, RbScBr3

TlNiCl3
Space group P6_3/mmc (No. 194), 10 atoms in the conventional cell
Cell: a = 6.788 Å, c = 5.832 Å
Tl ×2 at 0.6667 0.3333 0.2500
Ni ×2 at 0.0000 0.0000 0.5000
Cl ×6 at 0.3227 0.1613 0.7500
Volume 116.3 Å³ per formula unit, formation energy −126 kcal/mol
Same arrangement of atoms: KVCl3, CsMnI3, CsCdBr3, RbVBr3